Lowest-energy products of mixtures of solids, 0 K (computed)

SrS + MgS: no products of lower energy found

PdF2 + UF6: no products of lower energy found

Bi2O3 + 6 Li ⟶ 2 Bi + 3 Li2O
Formation energies (eV): Bi2O3 -5.924; Li 0.000; Bi 0.000; Li2O -6.229.
ΔE = 2×(0.000) + 3×(-6.229) − 1×(-5.924) − 6×(0.000) ≈ -12.76 ± 0.2 eV


SrS + Ga: no products of lower energy found

PCl5 + CdCl2: no products of lower energy found


Reaction energies between solids at 0 K

3 SrS + Gd2Te3 ⟶ 3 SrTe + Gd2S3   -1.00 ± 0.3 eV
2 CsF + BeS ⟶ Cs2S + BeF2   -0.29 ± 0.14 eV
3 CsBr + GaCl3 ⟶ 3 CsCl + GaBr3   0.18 ± 0.07 eV
BaBr2 + ZnI2 ⟶ BaI2 + ZnBr2   0.35 ± 0.04 eV
K2Se + BeCl2 ⟶ 2 KCl + BeSe   -2.13 ± 0.18 eV
Na2O + CaTe ⟶ Na2Te + CaO   -1.84 ± 0.15 eV
BeI2 + ZnTe ⟶ BeTe + ZnI2   0.02 ± 0.15 eV
3 SrBr2 + 2 LaI3 ⟶ 3 SrI2 + 2 LaBr3   0.04 ± 0.12 eV


Lowest-energy products of mixtures of solids, 0 K

SrS + Ir: no products of lower energy found
AsF3 + Au: no products of lower energy found